# Relaxed crystal structure (computed, from a machine-learned potential, ±0.05 eV/atom)

SnH7Cl3O4
Space group P2_1/c (No. 14), 60 atoms in the conventional cell
Cell: a = 9.552 Å, b = 6.395 Å, c = 15.357 Å, β = 126.34 °
Sn ×4 at 0.1758 0.0368 0.5021
H ×4 at 0.1018 0.7028 0.5827
H ×4 at 0.3256 0.0552 0.7186
H ×4 at 0.2637 0.2889 0.6723
H ×4 at 0.1060 0.4794 0.6951
H ×4 at 0.2733 0.6079 0.7430
H ×4 at 0.4703 0.8699 0.8762
H ×4 at 0.2787 0.9100 0.8291
Cl ×4 at 0.0352 0.9014 0.3233
Cl ×4 at 0.2546 0.3604 0.4662
Cl ×4 at 0.4317 0.8447 0.5762
O ×4 at 0.0483 0.8223 0.5328
O ×4 at 0.3042 0.1543 0.6625
O ×4 at 0.1911 0.5166 0.6826
O ×4 at 0.3539 0.8715 0.8090
Volume 188.9 Å³ per formula unit, formation energy -1.197 eV/atom


# Relaxed crystal structures

### Rb2Bi8Se13
Space group P2_1/m (No. 11), 46 atoms in the conventional cell
Cell: a = 13.399 Å, b = 4.144 Å, c = 24.791 Å, β = 96.53 °
Rb ×2; neighbours 9 Se at 3.45–3.76 Å
Rb ×2; neighbours 9 Se at 3.47–3.78 Å
Bi ×2; neighbours 5 Se at 2.70–2.97 Å
Bi ×2; neighbours 6 Se at 2.82–3.11 Å
Bi ×2; neighbours 6 Se at 2.89–3.00 Å
Bi ×2; neighbours 6 Se at 2.75–3.16 Å
Bi ×2; neighbours 6 Se at 2.70–3.21 Å
Bi ×2; neighbours 6 Se at 2.77–3.22 Å
Bi ×2; neighbours 6 Se at 2.76–3.19 Å
Bi ×2; neighbours 6 Se at 2.75–3.06 Å
Se ×2; neighbours 3 Bi at 2.70–2.91 Å, 1 Rb at 3.59 Å
Se ×2; neighbours 3 Bi at 2.70–2.97 Å, 2 Rb at 3.47 Å
Se ×2; neighbours 2 Bi at 2.77 Å, 3 Rb at 3.56–3.67 Å
Se ×2; neighbours 5 Bi at 2.82–3.21 Å
Se ×2; neighbours 4 Bi at 2.83–3.20 Å, 1 Rb at 3.52 Å
Se ×2; neighbours 2 Bi at 2.77 Å, 3 Rb at 3.46–3.74 Å
Se ×2; neighbours 6 Bi at 2.99–3.22 Å
Se ×2; neighbours 4 Bi at 2.92–3.10 Å, 2 Rb at 3.76 Å
Se ×2; neighbours 2 Bi at 2.76 Å, 3 Rb at 3.45–3.78 Å
Se ×2; neighbours 6 Bi at 2.89–3.19 Å
Se ×2; neighbours 3 Bi at 2.75–2.96 Å, 2 Rb at 3.61 Å
Se ×2; neighbours 3 Bi at 2.75–2.96 Å
Se ×2; neighbours 4 Bi at 2.84–3.06 Å, 1 Rb at 3.52 Å
Volume 683.8 Å³ per formula unit, formation energy -0.489 eV/atom

### Pr6Fe13Tl
Space group I4/mcm (No. 140), 80 atoms in the conventional cell
Cell: a = 8.054 Å, c = 23.339 Å
Pr ×16; neighbours 4 Fe at 2.98–3.33 Å, 2 Tl at 3.36 Å, 10 Pr at 3.54–4.26 Å
Pr ×8; neighbours 12 Fe at 3.05–3.25 Å, 1 Tl at 3.35 Å, 5 Pr at 3.54–4.98 Å
Tl ×4; neighbours 10 Pr at 3.35 Å
Fe ×4; neighbours 12 Fe at 2.41–2.55 Å
Fe ×16; neighbours 11 Fe at 2.41–3.53 Å, 2 Pr at 3.05 Å
Fe ×16; neighbours 9 Fe at 2.45–2.75 Å, 3 Pr at 2.98–3.16 Å
Fe ×16; neighbours 7 Fe at 2.50–2.65 Å, 5 Pr at 3.13–3.33 Å
Volume 378.5 Å³ per formula unit, formation energy -0.058 eV/atom

### Ag3MgVO4
Space group Cm (No. 8), 18 atoms in the conventional cell
Cell: a = 6.349 Å, b = 10.625 Å, c = 5.553 Å, β = 123.67 °
Mg ×2; neighbours 4 O at 1.92–1.98 Å
V ×2; neighbours 4 O at 1.73–1.90 Å
Ag ×4; neighbours 2 O at 2.10 Å
Ag ×2; neighbours 2 O at 2.41 Å
O ×4; neighbours 1 V at 1.90 Å, 1 Mg at 1.98 Å, 2 Ag at 2.10 Å
O ×2; neighbours 1 V at 1.73 Å, 1 Mg at 1.94 Å, 1 Ag at 2.41 Å
O ×2; neighbours 1 V at 1.74 Å, 1 Mg at 1.92 Å, 1 Ag at 2.42 Å
Volume 155.9 Å³ per formula unit, formation energy -1.263 eV/atom